## Relaxed crystal structure (computed, machine-learned potential, ±0.05 eV per atom)

IrSbAs
Space group P2_1/c (No. 14), 12 atoms in the conventional cell
Cell: a = 6.297 Å, b = 6.309 Å, c = 6.448 Å, β = 114.30 °
Sb ×4 at 0.8351 0.1305 0.1865
As ×4 at 0.6505 0.8675 0.3839
Ir ×4 at 0.7591 0.5097 0.2874
Volume 58.4 Å³ per formula unit, formation energy -1.25 eV per formula unit